# Relaxed crystal structures (calculated, ±3 kJ/mol per atom)

LiSc2Al2C2O2
Space group R3m (No. 160), 27 atoms in the conventional cell
Cell: a = 3.242 Å, c = 37.182 Å
Li ×3 at 0.3333 0.6667 0.8043; neighbours 1 O at 1.83 Å, 3 Al at 3.00 Å
Sc ×3 at 0.3333 0.6667 0.5934; neighbours 6 C at 2.33–2.39 Å, 6 Al at 2.87–2.90 Å, 6 Sc at 3.24 Å
Sc ×3 at 0.0000 0.0000 0.7295; neighbours 6 O at 2.10–2.16 Å
Al ×3 at 0.6667 0.3333 0.8672; neighbours 3 C at 2.01 Å, 3 Sc at 2.90 Å, 3 Li at 3.00 Å
Al ×3 at 0.6667 0.3333 0.6519; neighbours 1 O at 1.80 Å, 3 C at 2.03 Å, 3 Sc at 2.87 Å
C ×3 at 0.0000 0.0000 0.6309; neighbours 3 Al at 2.03 Å, 3 Sc at 2.33 Å
C ×3 at 0.3333 0.6667 0.8866; neighbours 3 Al at 2.01 Å, 3 Sc at 2.39 Å
O ×3 at 0.6667 0.3333 0.7003; neighbours 1 Al at 1.80 Å, 3 Sc at 2.16 Å
O ×3 at 0.3333 0.6667 0.7552; neighbours 1 Li at 1.83 Å, 3 Sc at 2.10 Å
Volume 112.8 Å³ per formula unit, formation energy -1465 kJ/mol

Mn4SiTeBr2O7
Space group P2_1/m (No. 11), 30 atoms in the conventional cell
Cell: a = 5.529 Å, b = 6.457 Å, c = 12.795 Å, β = 93.70 °
Mn ×2 at 0.1486 0.7500 0.8348; neighbours 6 O at 2.14–2.31 Å
Mn ×4 at 0.3560 0.5034 0.1332; neighbours 5 O at 2.05–2.35 Å, 1 Br at 3.08 Å
Mn ×2 at 0.9618 0.2500 0.6760; neighbours 2 O at 2.07 Å, 3 Br at 2.55–2.96 Å
Si ×2 at 0.1549 0.2500 0.9385; neighbours 4 O at 1.63–1.65 Å
Te ×2 at 0.7041 0.7500 0.6536; neighbours 3 O at 1.89–1.91 Å
Br ×2 at 0.4257 0.2500 0.6770; neighbours 4 Mn at 2.56–3.08 Å
Br ×2 at 0.8471 0.2500 0.4797; neighbours 1 Mn at 2.55 Å
O ×2 at 0.4907 0.7500 0.7648; neighbours 1 Te at 1.91 Å, 3 Mn at 2.14–2.23 Å
O ×2 at 0.1527 0.2500 0.0671; neighbours 1 Si at 1.65 Å, 3 Mn at 2.13–2.15 Å
O ×2 at 0.8785 0.2500 0.8856; neighbours 1 Si at 1.63 Å, 2 Mn at 2.06 Å
O ×4 at 0.2936 0.0369 0.9086; neighbours 1 Si at 1.63 Å, 2 Mn at 2.05–2.21 Å
O ×4 at 0.8942 0.9524 0.7270; neighbours 1 Te at 1.89 Å, 3 Mn at 2.07–2.35 Å
Volume 227.9 Å³ per formula unit, formation energy -2930 kJ/mol

LiCr2P3O12
Space group C2/c (No. 15), 72 atoms in the conventional cell
Cell: a = 17.631 Å, b = 5.897 Å, c = 7.941 Å, β = 107.85 °
Li ×4 at 0.5000 0.9581 0.7500; neighbours 4 O at 2.20–2.41 Å
Cr ×8 at 0.3682 0.6789 0.9118; neighbours 6 O at 1.79–1.96 Å
P ×8 at 0.3215 0.1887 0.7729; neighbours 4 O at 1.51–1.55 Å
P ×4 at 0.5000 0.4790 0.7500; neighbours 4 O at 1.54 Å
O ×8 at 0.4702 0.3138 0.5934; neighbours 1 P at 1.54 Å, 1 Cr at 1.93 Å, 1 Li at 2.41 Å
O ×8 at 0.4337 0.6446 0.7569; neighbours 1 P at 1.54 Å, 1 Cr at 1.94 Å, 1 Li at 2.20 Å
O ×8 at 0.3761 0.9852 0.8452; neighbours 1 P at 1.54 Å, 1 Cr at 1.90 Å
O ×8 at 0.3636 0.3753 0.9071; neighbours 1 P at 1.55 Å, 1 Cr at 1.79 Å
O ×8 at 0.3249 0.2472 0.5874; neighbours 1 P at 1.53 Å, 1 Cr at 1.84 Å
O ×8 at 0.2639 0.6630 0.7291; neighbours 1 P at 1.51 Å, 1 Cr at 1.96 Å
Volume 196.5 Å³ per formula unit, formation energy -3925 kJ/mol

Li2MnF4
Space group Cmmm (No. 65), 14 atoms in the conventional cell
Cell: a = 5.701 Å, b = 8.539 Å, c = 3.165 Å
Li ×4 at 0.0000 0.8455 0.5000; neighbours 4 F at 1.82–1.92 Å
Mn ×2 at 0.5000 0.0000 0.0000; neighbours 6 F at 2.05–2.15 Å
F ×4 at 0.0000 0.7399 0.0000; neighbours 2 Li at 1.82 Å, 1 Mn at 2.05 Å
F ×4 at 0.2444 0.0000 0.5000; neighbours 2 Li at 1.92 Å, 2 Mn at 2.15 Å
Volume 77.0 Å³ per formula unit, formation energy -2076 kJ/mol


# Relaxed crystal structures (±5 kJ/mol per atom)

NaFePO4
Space group Pnma (No. 62), 28 atoms in the conventional cell
Cell: a = 8.939 Å, b = 6.810 Å, c = 5.008 Å
Na ×4 at 0.3503 0.7500 0.9720; neighbours 10 O at 2.30–2.97 Å
Fe ×4 at 0.0000 0.5000 0.0000; neighbours 6 O at 1.99–2.34 Å
P ×4 at 0.1758 0.7500 0.4671; neighbours 4 O at 1.53–1.55 Å
O ×4 at 0.1161 0.7500 0.7557; neighbours 1 P at 1.54 Å, 2 Fe at 2.34 Å, 2 Na at 2.36–2.64 Å
O ×4 at 0.3492 0.7500 0.4564; neighbours 1 P at 1.55 Å, 2 Fe at 2.18 Å, 2 Na at 2.43–2.58 Å
O ×8 at 0.8794 0.4331 0.6795; neighbours 1 P at 1.53 Å, 1 Fe at 1.99 Å, 3 Na at 2.30–2.97 Å
Volume 76.2 Å³ per formula unit, formation energy -1572 kJ/mol

LiCoP2O7
Space group Cc (No. 9), 44 atoms in the conventional cell
Cell: a = 13.585 Å, b = 4.776 Å, c = 8.275 Å, β = 101.11 °
Li ×4 at 0.2800 0.3265 0.0011; neighbours 4 O at 1.87–2.31 Å
Co ×4 at 0.5030 0.4987 0.9956; neighbours 4 O at 1.81–1.83 Å
P ×4 at 0.3992 0.1190 0.7214; neighbours 4 O at 1.46–1.62 Å
P ×4 at 0.6071 0.8745 0.2676; neighbours 4 O at 1.46–1.63 Å
O ×4 at 0.4038 0.7339 0.3897; neighbours 1 P at 1.55 Å, 1 Co at 1.83 Å, 1 Li at 2.09 Å
O ×4 at 0.6008 0.7290 0.0992; neighbours 1 P at 1.54 Å, 1 Co at 1.81 Å
O ×4 at 0.5033 0.9468 0.7437; neighbours 2 P at 1.62 Å
O ×4 at 0.4048 0.3493 0.5917; neighbours 1 P at 1.55 Å, 1 Co at 1.83 Å, 1 Li at 2.31 Å
O ×4 at 0.5989 0.6534 0.3992; neighbours 1 P at 1.54 Å, 1 Co at 1.81 Å
O ×4 at 0.3156 0.9231 0.6792; neighbours 1 P at 1.46 Å, 1 Li at 1.88 Å
O ×4 at 0.6927 0.9356 0.8078; neighbours 1 P at 1.46 Å, 1 Li at 1.87 Å
Volume 131.7 Å³ per formula unit, formation energy -2278 kJ/mol

Ba3CeRu2O9
Space group P6_3/mmc (No. 194), 30 atoms in the conventional cell
Cell: a = 5.866 Å, c = 14.587 Å
Ba ×4 at 0.6667 0.3333 0.0989; neighbours 12 O at 2.84–3.17 Å
Ba ×2 at 0.0000 0.0000 0.7500; neighbours 12 O at 2.93–2.95 Å
Ce ×2 at 0.0000 0.0000 0.0000; neighbours 6 O at 2.19 Å
Ru ×4 at 0.6667 0.3333 0.8340; neighbours 6 O at 1.97–2.01 Å, 1 Ru at 2.45 Å
O ×12 at 0.8252 0.6504 0.5881; neighbours 1 Ru at 1.97 Å, 1 Ce at 2.19 Å, 4 Ba at 2.94–3.17 Å
O ×6 at 0.9805 0.4903 0.7500; neighbours 2 Ru at 2.01 Å, 4 Ba at 2.84–2.93 Å
Volume 217.3 Å³ per formula unit, formation energy -3649 kJ/mol
Same arrangement of atoms: Ba3TbRu2O9, Ba3LaIr2O9, Ba3LuRu2O9, Ba3InIr2O9

EuBi2S4
Space group Pnma (No. 62), 28 atoms in the conventional cell
Cell: a = 11.568 Å, b = 4.068 Å, c = 14.467 Å
Eu ×4 at 0.7709 0.2500 0.3450; neighbours 8 S at 2.97–3.40 Å
Bi ×4 at 0.5632 0.2500 0.6087; neighbours 6 S at 2.60–3.10 Å
Bi ×4 at 0.6168 0.2500 0.0899; neighbours 7 S at 2.73–3.09 Å
S ×4 at 0.8218 0.2500 0.9843; neighbours 4 Bi at 2.82–3.10 Å, 2 Eu at 3.06 Å
S ×4 at 0.7587 0.2500 0.6976; neighbours 3 Bi at 2.60–2.94 Å, 2 Eu at 2.97 Å
S ×4 at 0.5520 0.2500 0.9086; neighbours 3 Bi at 2.73–2.82 Å, 2 Eu at 3.03 Å
S ×4 at 0.5137 0.2500 0.2869; neighbours 3 Bi at 2.68–3.09 Å, 2 Eu at 3.09–3.40 Å
Volume 170.2 Å³ per formula unit, formation energy -621 kJ/mol

Pb2As3ClO6
Space group Pnma (No. 62), 48 atoms in the conventional cell
Cell: a = 19.434 Å, b = 5.337 Å, c = 8.118 Å
As ×4 at 0.6790 0.7500 0.9661; neighbours 3 O at 1.77–1.80 Å
As ×4 at 0.9553 0.2500 0.6874; neighbours 3 O at 1.76–1.84 Å
As ×4 at 0.3323 0.7500 0.2354; neighbours 3 O at 1.75–1.83 Å
Pb ×4 at 0.1428 0.2500 0.1539; neighbours 5 O at 2.28–3.06 Å, 2 Cl at 3.44 Å
Pb ×4 at 0.5576 0.7500 0.6128; neighbours 8 O at 2.49–2.90 Å, 1 Cl at 3.06 Å
Cl ×4 at 0.2132 0.7500 0.9470; neighbours 3 Pb at 3.06–3.44 Å
O ×8 at 0.0468 0.5083 0.1651; neighbours 1 As at 1.76 Å, 3 Pb at 2.32–2.61 Å
O ×4 at 0.6046 0.2500 0.6115; neighbours 1 As at 1.75 Å, 3 Pb at 2.28–2.82 Å
O ×8 at 0.3730 0.0015 0.1170; neighbours 2 As at 1.80–1.83 Å, 1 Pb at 2.90 Å
O ×4 at 0.1386 0.7500 0.3384; neighbours 2 As at 1.77–1.84 Å, 2 Pb at 3.06 Å
Volume 210.5 Å³ per formula unit, formation energy -1583 kJ/mol

CaGeN2
Space group P4/nmm (No. 129), 8 atoms in the conventional cell, origin choice 2
Cell: a = 3.654 Å, c = 7.669 Å
Ca ×2 at 0.7500 0.7500 0.1437; neighbours 5 N at 2.33–2.59 Å
Ge ×2 at 0.7500 0.7500 0.6034; neighbours 5 N at 1.81–1.99 Å
N ×2 at 0.7500 0.2500 0.5000; neighbours 4 Ge at 1.99 Å
N ×2 at 0.7500 0.7500 0.8392; neighbours 1 Ge at 1.81 Å, 5 Ca at 2.33–2.59 Å
Volume 51.2 Å³ per formula unit, formation energy -207 kJ/mol
Same arrangement of atoms: SrZrN2, PbGeN2, SrSnN2, PbZrN2

Li5CoMn2O8
Space group C2/m (No. 12), 32 atoms in the conventional cell
Cell: a = 9.700 Å, b = 5.635 Å, c = 5.720 Å, β = 124.95 °
Li ×2 at 0.5000 0.0000 0.5000; neighbours 6 O at 2.06–2.10 Å
Li ×2 at 0.0000 0.0000 0.5000; neighbours 6 O at 2.00–2.02 Å
Li ×2 at 0.5000 0.0000 0.0000; neighbours 6 O at 1.98–2.00 Å
Li ×4 at 0.2500 0.2500 0.5000; neighbours 6 O at 2.09–2.11 Å
Mn ×4 at 0.2500 0.2500 0.0000; neighbours 6 O at 1.88–1.93 Å, 2 Mn at 2.82 Å
Co ×2 at 0.5000 0.5000 0.0000; neighbours 6 O at 1.92 Å
O ×4 at 0.7510 0.5000 0.7766; neighbours 2 Mn at 1.91 Å, 4 Li at 1.98–2.11 Å
O ×4 at 0.7578 0.0000 0.7779; neighbours 2 Mn at 1.93 Å, 1 Co at 1.93 Å, 3 Li at 2.06–2.09 Å
O ×8 at 0.0134 0.2399 0.7747; neighbours 1 Mn at 1.88 Å, 1 Co at 1.92 Å, 4 Li at 2.00–2.10 Å
Volume 128.1 Å³ per formula unit, formation energy -3166 kJ/mol

TlInS2
Space group C2/c (No. 15), 64 atoms in the conventional cell
Cell: a = 10.861 Å, b = 10.850 Å, c = 15.126 Å, β = 100.91 °
Tl ×8 at 0.7019 0.9590 0.6203; neighbours 7 S at 3.22–3.45 Å
Tl ×8 at 0.5206 0.6767 0.8825; neighbours 7 S at 3.12–3.49 Å
In ×8 at 0.3988 0.3178 0.8465; neighbours 4 S at 2.44–2.46 Å
In ×8 at 0.3529 0.0690 0.6538; neighbours 4 S at 2.44–2.47 Å
S ×8 at 0.2387 0.1955 0.7473; neighbours 2 In at 2.46 Å, 4 Tl at 3.12–3.42 Å
S ×4 at 0.5000 0.9282 0.7500; neighbours 2 In at 2.47 Å, 4 Tl at 3.22–3.37 Å
S ×4 at 0.5000 0.4502 0.7500; neighbours 2 In at 2.45 Å, 4 Tl at 3.15–3.45 Å
S ×8 at 0.4691 0.1744 0.5528; neighbours 2 In at 2.44 Å, 3 Tl at 3.18–3.45 Å
S ×8 at 0.8160 0.9604 0.9457; neighbours 2 In at 2.44 Å, 3 Tl at 3.22–3.49 Å
Volume 109.4 Å³ per formula unit, formation energy -239 kJ/mol